# Relaxed crystal structures (computed, ±0.7 kcal/mol per atom)

Ba4CoRe2O12
Space group R-3m (No. 166), 57 atoms in the conventional cell
Cell: a = 5.678 Å, c = 27.540 Å
Ba ×6 at 0.0000 0.0000 0.2921; neighbours 12 O at 2.81–2.84 Å
Ba ×6 at 0.0000 0.0000 0.1301; neighbours 12 O at 2.84–2.94 Å
Co ×3 at 0.6667 0.3333 0.3333; neighbours 6 O at 2.11 Å
Re ×6 at 0.3333 0.6667 0.0865; neighbours 6 O at 1.82–1.94 Å
O ×18 at 0.4909 0.5091 0.2894; neighbours 1 Re at 1.94 Å, 1 Co at 2.11 Å, 4 Ba at 2.81–2.94 Å
O ×18 at 0.4906 0.5094 0.1215; neighbours 1 Re at 1.82 Å, 4 Ba at 2.81–2.85 Å
Volume 256.3 Å³ per formula unit, formation energy -1076 kcal/mol
Same arrangement of atoms: Sr4NiRe2O12

BaCoSO
Space group Cmcm (No. 63), 16 atoms in the conventional cell
Cell: a = 3.960 Å, b = 12.732 Å, c = 6.050 Å
Ba ×4 at 0.0000 0.8868 0.2500; neighbours 4 O at 2.88 Å, 5 S at 3.17–3.89 Å
Co ×4 at 0.0000 0.5955 0.2500; neighbours 2 O at 1.94 Å, 2 S at 2.33 Å
S ×4 at 0.5000 0.6921 0.2500; neighbours 2 Co at 2.33 Å, 5 Ba at 3.17–3.89 Å
O ×4 at 0.5000 0.0000 0.5000; neighbours 2 Co at 1.94 Å, 4 Ba at 2.88 Å
Volume 76.3 Å³ per formula unit, formation energy -171 kcal/mol


# Relaxed crystal structure (±0.03 eV/atom)

Ba3CoSb2O9
Space group P6_3/mmc (No. 194), 30 atoms in the conventional cell
Cell: a = 5.831 Å, c = 14.420 Å
Ba ×2 at 0.0000 0.0000 0.7500
Ba ×4 at 0.6667 0.3333 0.5882
Co ×2 at 0.0000 0.0000 0.0000
Sb ×4 at 0.3333 0.6667 0.8482
O ×6 at 0.5184 0.0368 0.2500
O ×12 at 0.8306 0.6612 0.0846
Volume 212.3 Å³ per formula unit, formation energy -2.380 eV/atom
Same arrangement of atoms: NaBa3Ir2O9, Ba3MgSb2O9, Ba3ZnSb2O9, Ba3NiIr2O9